## Relaxed crystal structures (calculated, ±1.2 kcal/mol per atom)

Co16NiFeS16
Space group P4/mmm (No. 123), 34 atoms in the conventional cell
Cell: a = 6.955 Å, c = 9.834 Å
Fe ×1 at 0.0000 0.0000 0.5000; neighbours 6 S at 2.31 Å
Co ×8 at 0.2525 0.0000 0.8729; neighbours 4 S at 2.11–2.22 Å, 3 Co at 2.48–2.50 Å
Co ×8 at 0.7523 0.5000 0.3748; neighbours 4 S at 2.11–2.22 Å, 3 Co at 2.46–2.48 Å
Ni ×1 at 0.5000 0.5000 0.0000; neighbours 6 S at 2.37 Å
S ×2 at 0.0000 0.0000 0.7349; neighbours 4 Co at 2.22 Å, 1 Fe at 2.31 Å
S ×2 at 0.5000 0.5000 0.2409; neighbours 4 Co at 2.19 Å, 1 Ni at 2.37 Å
S ×4 at 0.7647 0.7647 0.5000; neighbours 4 Co at 2.22 Å, 1 Fe at 2.31 Å
S ×4 at 0.2595 0.2595 0.0000; neighbours 4 Co at 2.20 Å, 1 Ni at 2.37 Å
S ×4 at 0.5000 0.0000 0.7483; neighbours 4 Co at 2.11 Å
Volume 475.6 Å³ per formula unit, formation energy -401 kcal/mol

TbCdHg2
Space group Fm-3m (No. 225), 16 atoms in the conventional cell
Cell: a = 7.068 Å
Tb ×4 at 0.0000 0.0000 0.5000; neighbours 8 Hg at 3.06 Å, 6 Cd at 3.53 Å
Cd ×4 at 0.0000 0.0000 0.0000; neighbours 8 Hg at 3.06 Å, 6 Tb at 3.53 Å
Hg ×8 at 0.7500 0.2500 0.2500; neighbours 4 Cd at 3.06 Å, 4 Tb at 3.06 Å
Volume 88.3 Å³ per formula unit, formation energy -47 kcal/mol
Same arrangement of atoms: SrEuTl2, Be2RhPt, Mg2LaSm, CePmTl2

* * *

Li3FeSiO5
Space group P-1 (No. 2), 20 atoms in the conventional cell
Cell: a = 4.943 Å, b = 5.683 Å, c = 6.400 Å, α = 104.35 °, β = 97.83 °, γ = 106.79 °
Li ×2 at 0.7040 0.3996 0.3979; neighbours 6 O at 2.01–2.25 Å
Li ×1 at 0.5000 0.0000 0.0000; neighbours 6 O at 2.02–2.26 Å
Li ×1 at 0.5000 0.5000 0.0000; neighbours 6 O at 2.03–2.06 Å
Li ×2 at 0.1127 0.2012 0.1827; neighbours 6 O at 1.96–2.40 Å
Fe ×2 at 0.6968 0.8896 0.3910; neighbours 6 O at 1.94–2.09 Å
Si ×2 at 0.0965 0.6916 0.1916; neighbours 6 O at 1.79–1.84 Å
O ×2 at 0.8359 0.8378 0.1204; neighbours 1 Si at 1.79 Å, 1 Fe at 1.94 Å, 4 Li at 1.96–2.26 Å
O ×2 at 0.8346 0.3726 0.0814; neighbours 2 Si at 1.79 Å, 4 Li at 2.03–2.19 Å
O ×2 at 0.6247 0.9871 0.7113; neighbours 1 Si at 1.84 Å, 2 Fe at 2.01–2.09 Å, 3 Li at 2.02–2.20 Å
O ×2 at 0.6302 0.4283 0.7056; neighbours 1 Si at 1.80 Å, 1 Fe at 1.94 Å, 4 Li at 2.00–2.25 Å
O ×2 at 0.9897 0.2540 0.5376; neighbours 1 Si at 1.81 Å, 2 Fe at 2.00–2.05 Å, 3 Li at 2.01–2.40 Å
Volume 81.3 Å³ per formula unit, formation energy -559 kcal/mol

---

HfAu9
Space group C2/m (No. 12), 20 atoms in the conventional cell
Cell: a = 9.142 Å, b = 4.051 Å, c = 9.177 Å, β = 90.79 °
Hf ×2 at 0.5000 0.0000 0.5000; neighbours 12 Au at 2.87–2.90 Å, 2 Hf at 4.05 Å
Au ×2 at 0.5000 0.5000 0.0000; neighbours 12 Au at 2.87–2.89 Å
Au ×4 at 0.7981 0.5000 0.9007; neighbours 12 Au at 2.87–2.92 Å
Au ×4 at 0.7997 0.0000 0.4020; neighbours 9 Au at 2.87–2.91 Å, 3 Hf at 2.87–2.90 Å
Au ×4 at 0.5996 0.0000 0.7995; neighbours 11 Au at 2.84–2.94 Å, 1 Hf at 2.88 Å
Au ×4 at 0.5962 0.5000 0.2993; neighbours 10 Au at 2.84–2.94 Å, 2 Hf at 2.88 Å
Volume 169.9 Å³ per formula unit, formation energy -44 kcal/mol

---

DyScRu2
Space group Fm-3m (No. 225), 16 atoms in the conventional cell
Cell: a = 6.550 Å
Dy ×4 at 0.5000 0.5000 0.5000; neighbours 8 Ru at 2.84 Å, 6 Sc at 3.28 Å, 12 Dy at 4.63 Å
Sc ×4 at 0.5000 0.5000 0.0000; neighbours 8 Ru at 2.84 Å, 6 Dy at 3.28 Å
Ru ×8 at 0.2500 0.7500 0.7500; neighbours 4 Sc at 2.84 Å, 4 Dy at 2.84 Å, 6 Ru at 3.28 Å
Volume 70.3 Å³ per formula unit, formation energy -37 kcal/mol
Same arrangement of atoms: LaDyRu2, BaMgOs2, LaYbRh2, LuPd2Cd

---

Zr2Pd2In
Space group P4_2/mnm (No. 136), 20 atoms in the conventional cell
Cell: a = 7.380 Å, c = 6.894 Å
Zr ×4 at 0.1533 0.1533 0.5000; neighbours 6 Pd at 2.71–2.87 Å, 7 Zr at 3.20–4.12 Å, 4 In at 3.29 Å
Zr ×4 at 0.3115 0.6885 0.5000; neighbours 6 Pd at 2.73–2.81 Å, 4 In at 3.19 Å, 7 Zr at 3.47–4.12 Å
In ×4 at 0.5000 0.0000 0.2500; neighbours 4 Pd at 2.91 Å, 8 Zr at 3.19–3.29 Å, 2 In at 3.45 Å
Pd ×8 at 0.1295 0.8705 0.2148; neighbours 2 Pd at 2.70–2.96 Å, 6 Zr at 2.71–2.87 Å, 2 In at 2.91 Å
Volume 93.9 Å³ per formula unit, formation energy -87 kcal/mol
Same arrangement of atoms: Hf2Pd2In, Hf2Ni2Sn, Ti2Ni2In, Hf2Cu2In